## Crystal structure (computed, ±0.05 eV/atom)

### Pb4ZrN4
Space group C2/c (No. 15), 36 atoms in the conventional cell
Cell: a = 11.341 Å, b = 7.353 Å, c = 10.270 Å, β = 122.77 °
Zr ×4 at 0.0000 0.8259 0.7500; neighbours 4 N at 2.06–2.10 Å
Pb ×8 at 0.7020 0.3214 0.1370; neighbours 4 N at 2.37–3.13 Å
Pb ×8 at 0.1052 0.3861 0.9508; neighbours 3 N at 2.32–2.43 Å
N ×8 at 0.0600 0.6383 0.6472; neighbours 1 Zr at 2.06 Å, 4 Pb at 2.34–3.13 Å
N ×8 at 0.1987 0.9291 0.9160; neighbours 1 Zr at 2.10 Å, 3 Pb at 2.32–2.38 Å
Volume 180.0 Å³ per formula unit, formation energy 0.175 eV/atom